Relaxed crystal structures (computed, ±0.03 eV per atom)

Li4Co2MnO7
Space group P-1 (No. 2), 28 atoms in the conventional cell
Cell: a = 4.865 Å, b = 4.949 Å, c = 9.756 Å, α = 100.26 °, β = 99.45 °, γ = 99.72 °
Li ×2 at 0.2667 0.0734 0.5693; neighbours 6 O at 2.02–2.16 Å
Li ×2 at 0.8682 0.2193 0.7104; neighbours 6 O at 1.97–2.15 Å
Li ×2 at 0.4255 0.3562 0.8570; neighbours 6 O at 1.98–2.10 Å
Li ×1 at 0.0000 0.5000 0.0000; neighbours 6 O at 2.08 Å
Li ×1 at 0.0000 0.5000 0.5000; neighbours 6 O at 2.02 Å
Mn ×2 at 0.5705 0.6433 0.6417; neighbours 6 O at 1.89–1.93 Å, 1 Mn at 2.79 Å
Co ×2 at 0.1429 0.7864 0.7855; neighbours 6 O at 1.90–1.92 Å
Co ×2 at 0.7145 0.9289 0.9288; neighbours 6 O at 1.90–1.93 Å
O ×2 at 0.3788 0.6949 0.4668; neighbours 2 Mn at 1.89 Å, 4 Li at 2.02–2.16 Å
O ×2 at 0.9191 0.8477 0.6187; neighbours 1 Mn at 1.89 Å, 1 Co at 1.91 Å, 4 Li at 1.97–2.04 Å
O ×2 at 0.4960 0.9743 0.7542; neighbours 2 Co at 1.91–1.92 Å, 1 Mn at 1.93 Å, 3 Li at 2.09–2.15 Å
O ×2 at 0.2106 0.4037 0.1831; neighbours 2 Co at 1.91–1.93 Å, 1 Mn at 1.93 Å, 3 Li at 2.08 Å
O ×2 at 0.7672 0.5420 0.3158; neighbours 1 Mn at 1.89 Å, 1 Co at 1.90 Å, 4 Li at 1.98–2.08 Å
O ×2 at 0.0690 0.1162 0.8990; neighbours 3 Co at 1.90–1.92 Å, 3 Li at 2.07–2.12 Å
O ×2 at 0.6399 0.2564 0.0390; neighbours 3 Co at 1.90–1.92 Å, 3 Li at 2.08–2.10 Å
Volume 111.6 Å³ per formula unit, formation energy -27.26 eV per formula unit

Li7Co3Mn2O12
Space group Cm (No. 8), 48 atoms in the conventional cell
Cell: a = 14.647 Å, b = 2.821 Å, c = 11.492 Å, β = 124.77 °
Li ×2 at 0.5000 0.5000 0.2623; neighbours 6 O at 1.89–2.23 Å
Li ×2 at 0.6454 0.0000 0.7276; neighbours 6 O at 1.86–2.39 Å
Li ×2 at 0.3514 0.0000 0.2822; neighbours 6 O at 1.94–2.36 Å
Li ×2 at 0.4920 0.5000 0.7262; neighbours 6 O at 1.85–2.29 Å
Li ×2 at 0.1762 0.5000 0.2612; neighbours 6 O at 1.89–2.19 Å
Li ×2 at 0.8290 0.5000 0.7369; neighbours 6 O at 1.94–2.20 Å
Li ×2 at 0.4968 0.5000 0.5059; neighbours 6 O at 1.97–2.12 Å
Mn ×2 at 0.0004 0.0000 0.0001; neighbours 6 O at 1.90–1.91 Å
Mn ×2 at 0.6601 0.0000 0.4960; neighbours 6 O at 1.78–1.98 Å
Co ×2 at 0.3332 0.0000 0.0002; neighbours 6 O at 1.89–1.96 Å
Co ×2 at 0.6681 0.0000 0.9999; neighbours 6 O at 1.89–1.96 Å
Co ×2 at 0.3365 0.0000 0.5015; neighbours 6 O at 1.86–1.99 Å
O ×2 at 0.4956 0.0000 0.1089; neighbours 2 Mn at 1.91 Å, 1 Co at 1.96 Å, 3 Li at 2.19–2.23 Å
O ×2 at 0.6676 0.5000 0.6124; neighbours 2 Mn at 1.90 Å, 4 Li at 1.94–2.08 Å
O ×2 at 0.3250 0.5000 0.1051; neighbours 3 Co at 1.89 Å, 3 Li at 2.13–2.32 Å
O ×2 at 0.4908 0.0000 0.6211; neighbours 5 Li at 1.85–1.97 Å, 1 Co at 1.86 Å
O ×2 at 0.1581 0.0000 0.1073; neighbours 1 Mn at 1.90 Å, 2 Co at 1.93 Å, 3 Li at 2.16–2.36 Å
O ×2 at 0.3247 0.5000 0.6093; neighbours 2 Co at 1.95 Å, 1 Mn at 1.98 Å, 3 Li at 2.01 Å
O ×2 at 0.5120 0.0000 0.3798; neighbours 1 Mn at 1.78 Å, 5 Li at 1.89–2.12 Å
O ×2 at 0.6767 0.5000 0.8955; neighbours 3 Co at 1.89–1.90 Å, 3 Li at 2.22–2.26 Å
O ×2 at 0.3328 0.5000 0.3871; neighbours 4 Li at 1.89–1.97 Å, 2 Co at 1.91 Å
O ×2 at 0.5057 0.0000 0.8924; neighbours 2 Mn at 1.91 Å, 1 Co at 1.96 Å, 3 Li at 2.15–2.29 Å
O ×2 at 0.6713 0.5000 0.3886; neighbours 2 Mn at 1.94 Å, 1 Co at 1.99 Å, 3 Li at 2.06 Å
O ×2 at 0.8430 0.0000 0.8928; neighbours 1 Mn at 1.90 Å, 2 Co at 1.93 Å, 3 Li at 2.20–2.39 Å
Volume 195.1 Å³ per formula unit, formation energy -46.04 eV per formula unit

Li7Co3Mn2O12
Space group C2/m (No. 12), 48 atoms in the conventional cell
Cell: a = 4.870 Å, b = 8.435 Å, c = 9.479 Å, β = 99.90 °
Li ×8 at 0.2528 0.8364 0.2493; neighbours 6 O at 2.00–2.10 Å
Li ×4 at 0.7566 0.5000 0.7507; neighbours 6 O at 2.00–2.10 Å
Li ×2 at 0.5000 0.0000 0.5000; neighbours 6 O at 2.03 Å
Mn ×4 at 0.0000 0.8333 0.5000; neighbours 6 O at 1.90 Å, 3 Mn at 2.81 Å
Co ×2 at 0.0000 0.0000 0.0000; neighbours 6 O at 1.91 Å
Co ×4 at 0.5000 0.8331 0.0000; neighbours 6 O at 1.91 Å
O ×8 at 0.1398 0.6779 0.3860; neighbours 2 Mn at 1.90 Å, 4 Li at 2.00–2.10 Å
O ×8 at 0.1304 0.8332 0.8918; neighbours 3 Co at 1.91 Å, 3 Li at 2.10 Å
O ×4 at 0.1061 0.0000 0.3860; neighbours 2 Mn at 1.90 Å, 4 Li at 2.00–2.10 Å
O ×4 at 0.1302 0.5000 0.8904; neighbours 3 Co at 1.92 Å, 3 Li at 2.06 Å
Volume 191.8 Å³ per formula unit, formation energy -47.77 eV per formula unit